## Crystal structure (computed, ±0.03 eV/atom)

### Na2Ca2S3O12
Space group C2/c (No. 15), 76 atoms in the conventional cell
Cell: a = 15.816 Å, b = 9.117 Å, c = 9.284 Å, β = 124.58 °
Na ×4 at 0.5000 0.0963 0.2500; neighbours 8 O at 2.34–2.79 Å
Na ×4 at 0.2500 0.2500 0.0000; neighbours 6 O at 2.43–2.64 Å
Ca ×8 at 0.0963 0.2395 0.5394; neighbours 6 O at 2.25–2.39 Å
S ×8 at 0.1442 0.3987 0.2203; neighbours 4 O at 1.46 Å
S ×4 at 0.5000 0.4291 0.2500; neighbours 4 O at 1.46–1.48 Å
O ×8 at 0.6204 0.8447 0.3430; neighbours 1 S at 1.47 Å, 1 Ca at 2.28 Å, 1 Na at 2.79 Å
O ×8 at 0.5474 0.5190 0.4071; neighbours 1 S at 1.46 Å, 1 Ca at 2.25 Å
O ×8 at 0.4422 0.8610 0.4591; neighbours 1 S at 1.47 Å, 1 Na at 2.34 Å, 1 Ca at 2.38 Å
O ×8 at 0.2622 0.1676 0.7470; neighbours 1 S at 1.46 Å, 1 Ca at 2.30 Å, 1 Na at 2.58 Å
O ×8 at 0.0796 0.1678 0.7636; neighbours 1 S at 1.48 Å, 1 Ca at 2.34 Å, 2 Na at 2.43–2.46 Å
O ×8 at 0.1549 0.4404 0.7399; neighbours 1 S at 1.48 Å, 1 Ca at 2.39 Å, 2 Na at 2.53–2.64 Å
Volume 275.6 Å³ per formula unit, formation energy -2.313 eV/atom